## Relaxed crystal structures (computed, ±0.05 eV/atom)

### MgCd
Space group C2 (No. 5), 12 atoms in the conventional cell
Cell: a = 9.124 Å, b = 5.297 Å, c = 5.948 Å, β = 118.93 °
Mg ×4 at 0.1671 0.8359 0.0014
Mg ×2 at 0.5000 0.9933 0.5000
Cd ×2 at 0.5000 0.8413 0.0000
Cd ×4 at 0.8371 0.9966 0.5093
Volume 41.9 Å³ per formula unit, formation energy -0.063 eV/atom

---

### Mg2Cd
Space group Cm (No. 8), 12 atoms in the conventional cell
Cell: a = 11.381 Å, b = 3.183 Å, c = 7.351 Å, β = 104.14 °
Mg ×2 at 0.9965 0.0000 0.0047
Mg ×2 at 0.6654 0.0000 0.3368
Mg ×2 at 0.8399 0.5000 0.6628
Mg ×2 at 0.7191 0.0000 0.9392
Cd ×2 at 0.8850 0.5000 0.2747
Cd ×2 at 0.5607 0.5000 0.6151
Volume 64.6 Å³ per formula unit, formation energy -0.040 eV/atom

---

### MgCd
Space group Amm2 (No. 38), 12 atoms in the conventional cell
Cell: a = 5.079 Å, b = 3.164 Å, c = 15.853 Å
Mg ×2 at 0.0000 0.0000 0.6666
Mg ×2 at 0.5000 0.0000 0.5515
Mg ×2 at 0.5000 0.5000 0.7257
Cd ×2 at 0.0000 0.5000 0.5020
Cd ×2 at 0.0000 0.5000 0.8302
Cd ×2 at 0.5000 0.0000 0.8902
Volume 42.5 Å³ per formula unit, formation energy -0.038 eV/atom

---

### MgCd
Space group Cm (No. 8), 12 atoms in the conventional cell
Cell: a = 11.541 Å, b = 3.148 Å, c = 7.237 Å, β = 105.76 °
Mg ×2 at 0.5054 0.5000 0.0101
Mg ×2 at 0.5536 0.5000 0.6036
Mg ×2 at 0.8307 0.5000 0.6669
Cd ×2 at 0.8880 0.5000 0.2780
Cd ×2 at 0.6668 0.0000 0.3351
Cd ×2 at 0.7219 0.0000 0.9396
Volume 42.2 Å³ per formula unit, formation energy -0.054 eV/atom

---

### MgCd3
Space group Pm-3m (No. 221), 4 atoms in the conventional cell
Cell: a = 4.369 Å
Mg ×1 at 0.5000 0.5000 0.5000
Cd ×3 at 0.0000 0.0000 0.5000
Volume 83.4 Å³ per formula unit, formation energy -0.046 eV/atom

---

### Mg3Cd
Space group P6_3/mmc (No. 194), 8 atoms in the conventional cell
Cell: a = 6.260 Å, c = 5.051 Å
Mg ×6 at 0.1686 0.3371 0.7500
Cd ×2 at 0.6667 0.3333 0.7500
Volume 85.7 Å³ per formula unit, formation energy -0.059 eV/atom